# Relaxed crystal structures (calculated, machine-learned potential, ±0.03 eV per atom)

### K2Na2MoW3O10
Space group P1 (No. 1), 144 atoms in the conventional cell
Cell: a = 10.989 Å, b = 11.068 Å, c = 17.233 Å, α = 108.58 °, β = 108.31 °, γ = 90.52 °
K: neighbours 9 to 10 O at 2.51–3.20 Å
Na: neighbours 6 to 10 O at 2.25–3.04 Å
Mo: neighbours 6 O at 1.91–2.28 Å
W: neighbours 3 to 6 O at 1.76–2.42 Å, 0 to 2 W at 2.42–2.67 Å
O: neighbours 0 to 3 W at 1.76–2.42 Å, 0 to 4 Na at 2.25–3.04 Å, 0 to 4 K at 2.51–3.20 Å, 0 to 2 Mo at 1.91–2.28 Å
Volume 234.0 Å³ per formula unit, formation energy -34.38 eV per formula unit

### K2Na2Mo3WO12
Space group P4/mmm (No. 123), 40 atoms in the conventional cell
Cell: a = 7.773 Å, c = 7.755 Å
K ×4; neighbours 12 O at 2.73–2.78 Å
Na ×4; neighbours 12 O at 2.70–2.79 Å
Mo ×4; neighbours 6 O at 1.92–1.98 Å
Mo ×2; neighbours 6 O at 1.92–1.96 Å
W ×2; neighbours 6 O at 1.91–1.96 Å
O ×8; neighbours 1 W at 1.91 Å, 1 Mo at 1.98 Å, 2 Na at 2.74 Å, 2 K at 2.78 Å
O ×8; neighbours 2 Mo at 1.93–1.96 Å, 2 Na at 2.70 Å, 2 K at 2.76 Å
O ×1; neighbours 2 W at 1.96 Å, 4 K at 2.77 Å
O ×1; neighbours 2 W at 1.92 Å, 4 Na at 2.79 Å
O ×2; neighbours 2 Mo at 1.96 Å, 4 K at 2.75 Å
O ×2; neighbours 2 Mo at 1.92 Å, 4 Na at 2.75 Å
O ×1; neighbours 2 Mo at 1.96 Å, 4 K at 2.73 Å
O ×1; neighbours 2 Mo at 1.92 Å, 4 Na at 2.70 Å
Volume 234.3 Å³ per formula unit, formation energy -43.65 eV per formula unit

### KNaMoWO5
Space group P1 (No. 1), 144 atoms in the conventional cell
Cell: a = 11.121 Å, b = 11.211 Å, c = 17.123 Å, α = 71.02 °, β = 71.23 °, γ = 89.60 °
K: neighbours 9 to 10 O at 2.42–3.44 Å
Na: neighbours 7 to 9 O at 2.20–3.04 Å
Mo: neighbours 6 O at 1.93–2.22 Å
W: neighbours 3 to 5 O at 1.75–2.60 Å, 0 to 2 W at 2.43–2.89 Å
O: neighbours 0 to 2 Mo at 1.93–2.22 Å, 0 to 4 Na at 2.20–3.04 Å, 0 to 4 K at 2.42–3.44 Å, 0 to 2 W at 1.75–2.60 Å
Volume 118.7 Å³ per formula unit, formation energy -16.74 eV per formula unit

### KNaMoWO6
Space group P4mm (No. 99), 40 atoms in the conventional cell
Cell: a = 7.777 Å, c = 7.773 Å
K ×4; neighbours 12 O at 2.73–2.79 Å
Na ×4; neighbours 12 O at 2.67–2.81 Å
Mo ×2; neighbours 6 O at 1.92–2.00 Å
Mo ×1; neighbours 6 O at 1.91–1.98 Å
Mo ×1; neighbours 6 O at 1.95–1.98 Å
W ×1; neighbours 6 O at 1.91–1.94 Å
W ×1; neighbours 6 O at 1.91–1.99 Å
W ×2; neighbours 6 O at 1.90–1.96 Å
O ×4; neighbours 2 W at 1.92–1.96 Å, 2 Na at 2.78 Å, 2 K at 2.79 Å
O ×4; neighbours 1 W at 1.91 Å, 1 Mo at 1.98 Å, 2 Na at 2.73 Å, 2 K at 2.77 Å
O ×4; neighbours 1 W at 1.91 Å, 1 Mo at 1.98 Å, 2 Na at 2.72 Å, 2 K at 2.78 Å
O ×4; neighbours 2 Mo at 1.92–1.97 Å, 2 Na at 2.67 Å, 2 K at 2.75 Å
O ×1; neighbours 2 W at 1.94–1.99 Å, 4 K at 2.77 Å
O ×1; neighbours 2 W at 1.91–1.94 Å, 4 Na at 2.81 Å
O ×2; neighbours 1 W at 1.92 Å, 1 Mo at 2.00 Å, 4 K at 2.75 Å
O ×2; neighbours 1 W at 1.90 Å, 1 Mo at 1.95 Å, 4 Na at 2.75 Å
O ×1; neighbours 2 Mo at 1.94–1.98 Å, 4 K at 2.73 Å
O ×1; neighbours 2 Mo at 1.91–1.95 Å, 4 Na at 2.69 Å
Volume 117.5 Å³ per formula unit, formation energy -22.17 eV per formula unit

### K3Nb4Mo4P12O48
Space group P1 (No. 1), 71 atoms in the conventional cell
Cell: a = 8.861 Å, b = 10.143 Å, c = 11.735 Å, α = 90.01 °, β = 90.54 °, γ = 91.18 °
K: neighbours 7 to 8 O at 2.60–3.33 Å
Nb: neighbours 6 to 7 O at 1.77–2.86 Å
Mo: neighbours 6 O at 1.71–2.21 Å
P: neighbours 2 to 4 O at 1.49–1.89 Å, 0 to 1 P at 2.08–2.20 Å
O: neighbours 0 to 2 P at 1.49–1.89 Å, 0 to 2 Nb at 1.77–2.86 Å, 0 to 1 K at 2.60–3.33 Å, 0 to 2 Mo at 1.71–2.21 Å, 0 to 1 O at 1.27–1.48 Å
Volume 1054.4 Å³ per formula unit, formation energy -140.86 eV per formula unit

### K3Nb4Mo4P12O48
Space group P1 (No. 1), 71 atoms in the conventional cell
Cell: a = 8.853 Å, b = 9.142 Å, c = 12.433 Å, α = 90.09 °, β = 90.15 °, γ = 90.43 °
K: neighbours 9 to 10 O at 2.73–3.54 Å
Nb: neighbours 6 O at 1.80–2.11 Å
Mo: neighbours 6 O at 1.85–2.11 Å
P: neighbours 4 O at 1.49–1.61 Å
O: neighbours 0 to 2 P at 1.49–1.61 Å, 0 to 2 Nb at 1.80–2.11 Å, 0 to 2 Mo at 1.85–2.11 Å, 0 to 2 K at 2.73–3.54 Å
Volume 1006.2 Å³ per formula unit, formation energy -176.36 eV per formula unit

### KNdMo2O8
Space group C2/c (No. 15), 48 atoms in the conventional cell
Cell: a = 10.704 Å, b = 10.394 Å, c = 7.828 Å, β = 131.31 °
K ×4; neighbours 12 O at 2.77–3.25 Å
Nd ×4; neighbours 8 O at 2.33–2.60 Å
Mo ×8; neighbours 6 O at 1.74–2.56 Å
O ×8; neighbours 2 Mo at 1.74–2.56 Å, 2 K at 2.77 Å
O ×8; neighbours 1 Mo at 1.82 Å, 2 Nd at 2.43–2.60 Å, 1 K at 3.25 Å
O ×8; neighbours 2 Mo at 1.94–2.10 Å, 1 Nd at 2.33 Å, 1 K at 3.15 Å
O ×8; neighbours 1 Mo at 1.76 Å, 1 Nd at 2.38 Å, 2 K at 3.05–3.22 Å
Volume 163.5 Å³ per formula unit, formation energy -30.57 eV per formula unit

### K2NiMo2O8
Space group Cmce (No. 64), 104 atoms in the conventional cell
Cell: a = 8.421 Å, b = 18.898 Å, c = 10.831 Å
K ×8; neighbours 8 O at 2.76–3.37 Å
K ×8; neighbours 7 O at 2.58–2.99 Å
Ni ×8; neighbours 6 O at 1.99–2.07 Å
Mo ×8; neighbours 4 O at 1.75–1.81 Å
Mo ×8; neighbours 4 O at 1.75–1.79 Å
O ×16; neighbours 1 Mo at 1.75 Å, 1 Ni at 1.99 Å, 1 K at 2.86 Å
O ×16; neighbours 1 Mo at 1.79 Å, 1 Ni at 2.07 Å, 2 K at 2.85–3.37 Å
O ×8; neighbours 1 Mo at 1.81 Å, 2 Ni at 2.03 Å
O ×8; neighbours 1 Mo at 1.75 Å, 3 K at 2.76–2.99 Å
O ×8; neighbours 1 Mo at 1.75 Å, 3 K at 2.58–2.96 Å
O ×8; neighbours 1 Mo at 1.76 Å, 3 K at 2.85–2.92 Å
Volume 215.5 Å³ per formula unit, formation energy -26.29 eV per formula unit


# Relaxed crystal structure (±0.7 kcal/mol per atom)

### K2Mo8O13
Space group P2/m (No. 10), 23 atoms in the conventional cell
Cell: a = 9.444 Å, b = 2.885 Å, c = 10.055 Å, β = 90.91 °
K ×1 at 0.5000 0.5000 0.0000; neighbours 10 O at 2.95–3.55 Å
K ×1 at 0.0000 0.5000 0.5000; neighbours 12 O at 2.61–3.48 Å
Mo ×2 at 0.1327 0.5000 0.1674; neighbours 6 O at 1.98–2.09 Å, 4 Mo at 2.61–2.89 Å
Mo ×2 at 0.3599 0.5000 0.6331; neighbours 5 O at 2.04–2.10 Å, 6 Mo at 2.73–2.89 Å
Mo ×2 at 0.3988 0.0000 0.4028; neighbours 4 O at 2.04–2.07 Å, 7 Mo at 2.71–2.89 Å
Mo ×2 at 0.0944 0.0000 0.8694; neighbours 6 O at 2.00–2.17 Å, 4 Mo at 2.61–2.89 Å
O ×2 at 0.2939 0.5000 0.2962; neighbours 3 Mo at 1.98–2.04 Å, 1 K at 3.48 Å
O ×2 at 0.2034 0.5000 0.7791; neighbours 3 Mo at 2.00–2.10 Å, 2 K at 3.38–3.55 Å
O ×2 at 0.7725 0.0000 0.9524; neighbours 3 Mo at 2.09–2.17 Å, 2 K at 3.00 Å
O ×2 at 0.7582 0.0000 0.4587; neighbours 3 Mo at 2.04 Å, 2 K at 2.73 Å
O ×2 at 0.5464 0.0000 0.2528; neighbours 3 Mo at 2.04–2.07 Å, 2 K at 2.95 Å
O ×2 at 0.0479 0.0000 0.2890; neighbours 3 Mo at 2.06 Å, 2 K at 2.61 Å
O ×1 at 0.0000 0.5000 0.0000; neighbours 6 Mo at 2.08–2.15 Å
Volume 273.9 Å³ per formula unit, formation energy -978 kcal/mol